# Mixtures of solids and their lowest-energy products at 0 K (calculated, from a machine-learned potential)

Yb2S3 + 2 Sm -> Yb + 2 SmS + YbS   -96 ± 6 kcal/mol
PmI3 + Rh: no products of lower energy found
Ac2S3 + Cd: no products of lower energy found
CuBr2 + Au: no products of lower energy found
SrTe + Tb2Te3: no products of lower energy found
3 PbI2 + 2 Pm -> 3 Pb + 2 PmI3   -162 ± 5 kcal/mol